Crystal structure (calculated, from a machine-learned potential, ±1.2 kcal/mol per atom)

CoP2
Space group P2_1/c (No. 14), 12 atoms in the conventional cell
Cell: a = 5.518 Å, b = 5.524 Å, c = 5.587 Å, β = 114.53 °
Co ×4; neighbours 6 P at 2.20–2.28 Å, 2 Co at 2.64–3.37 Å
P ×4; neighbours 1 P at 2.21 Å, 3 Co at 2.26–2.28 Å
P ×4; neighbours 3 Co at 2.20 Å, 1 P at 2.21 Å
Volume 38.7 Å³ per formula unit, formation energy -39 kcal/mol